## Relaxed crystal structures (calculated, machine-learned potential, ±0.05 eV/atom)

### MgFe8O8F8
Space group Pm (No. 6), 25 atoms in the conventional cell
Cell: a = 9.489 Å, b = 3.095 Å, c = 9.798 Å, β = 99.36 °
Mg ×1 at 0.2643 0.0000 0.5106; neighbours 5 F at 1.96–2.04 Å, 1 O at 1.97 Å
Fe ×1 at 0.9727 0.5000 0.0145; neighbours 3 O at 1.88–1.95 Å, 3 F at 1.98–2.23 Å
Fe ×1 at 0.5134 0.5000 0.9655; neighbours 6 O at 1.96–2.08 Å
Fe ×1 at 0.2032 0.0000 0.8449; neighbours 3 O at 1.78–1.85 Å, 1 F at 2.01 Å
Fe ×1 at 0.7289 0.0000 0.7763; neighbours 3 O at 1.87–1.94 Å, 3 F at 2.02–2.25 Å
Fe ×1 at 0.5283 0.5000 0.4513; neighbours 3 O at 1.91–2.08 Å, 3 F at 2.11–2.19 Å
Fe ×1 at 0.9674 0.5000 0.5318; neighbours 6 F at 1.94–2.27 Å
Fe ×1 at 0.3226 0.0000 0.1858; neighbours 3 O at 1.83 Å, 1 F at 1.99 Å
Fe ×1 at 0.7262 0.0000 0.2382; neighbours 3 O at 1.85–1.91 Å, 3 F at 2.12–2.20 Å
O ×1 at 0.3931 0.0000 0.8709; neighbours 3 Fe at 1.78–2.05 Å
O ×1 at 0.8851 0.0000 0.9303; neighbours 3 Fe at 1.88–1.94 Å
O ×1 at 0.1209 0.5000 0.8984; neighbours 3 Fe at 1.85–1.95 Å
O ×1 at 0.6387 0.5000 0.8250; neighbours 3 Fe at 1.87–1.96 Å
O ×1 at 0.3937 0.0000 0.3718; neighbours 3 Fe at 1.84–2.08 Å, 1 Mg at 1.97 Å
O ×1 at 0.6585 0.5000 0.3214; neighbours 3 Fe at 1.91 Å
O ×1 at 0.3689 0.5000 0.1046; neighbours 3 Fe at 1.83–2.08 Å
O ×1 at 0.6105 0.0000 0.0671; neighbours 3 Fe at 1.85–1.98 Å
F ×1 at 0.3734 0.5000 0.5938; neighbours 2 Mg at 1.96 Å, 1 Fe at 2.19 Å
F ×1 at 0.8543 0.5000 0.6797; neighbours 3 Fe at 1.94–2.25 Å
F ×1 at 0.1192 0.0000 0.6429; neighbours 3 Fe at 2.01–2.27 Å, 1 Mg at 2.04 Å
F ×1 at 0.6284 0.0000 0.5782; neighbours 3 Fe at 2.02–2.11 Å
F ×1 at 0.8912 0.0000 0.4121; neighbours 3 Fe at 2.00–2.12 Å
F ×1 at 0.1386 0.5000 0.4334; neighbours 1 Fe at 2.02 Å, 2 Mg at 2.02 Å
F ×1 at 0.8658 0.5000 0.1723; neighbours 3 Fe at 1.98–2.20 Å
F ×1 at 0.1105 0.0000 0.1348; neighbours 3 Fe at 1.99–2.23 Å
Volume 283.9 Å³ per formula unit, formation energy -2.140 eV/atom

### Sm3Dy
Space group I4/mmm (No. 139), 8 atoms in the conventional cell
Cell: a = 5.024 Å, c = 10.022 Å
Sm ×4 at 0.5000 0.0000 0.7500; neighbours 4 Dy at 3.55 Å, 8 Sm at 3.55 Å
Sm ×2 at 0.5000 0.5000 0.0000; neighbours 8 Sm at 3.55 Å, 4 Dy at 3.55 Å
Dy ×2 at 0.0000 0.0000 0.0000; neighbours 12 Sm at 3.55 Å
Volume 126.5 Å³ per formula unit, formation energy 0.015 eV/atom
Same arrangement of atoms: SrAc3, Yb3Ti, MgPb3, Al3Ge

### Pd32Ga3Te9
Space group R3 (No. 146), 132 atoms in the conventional cell
Cell: a = 7.569 Å, c = 42.413 Å
Ga ×3 at 0.3333 0.6667 0.4578; neighbours 10 Pd at 2.51–2.75 Å
Ga ×3 at 0.3333 0.6667 0.6159; neighbours 8 Pd at 2.50–2.60 Å
Ga ×3 at 0.0000 0.0000 0.4479; neighbours 8 Pd at 2.53–2.56 Å
Te ×3 at 0.0000 0.0000 0.6063; neighbours 10 Pd at 2.59–2.82 Å
Te ×3 at 0.6667 0.3333 0.4392; neighbours 10 Pd at 2.57–2.77 Å
Te ×9 at 0.6668 0.6538 0.5309; neighbours 12 Pd at 2.64–3.37 Å
Te ×9 at 0.3317 0.3482 0.3662; neighbours 12 Pd at 2.67–3.31 Å
Te ×3 at 0.6667 0.3333 0.6240; neighbours 10 Pd at 2.58–2.82 Å
Pd ×9 at 0.3301 0.4126 0.4991; neighbours 1 Ga at 2.59 Å, 3 Te at 2.64–3.37 Å, 10 Pd at 2.80–3.31 Å
Pd ×9 at 0.6620 0.5952 0.6664; neighbours 4 Te at 2.69–3.31 Å, 10 Pd at 2.84–3.46 Å
Pd ×9 at 0.2617 0.2648 0.5634; neighbours 4 Te at 2.68–3.31 Å, 10 Pd at 2.83–3.45 Å
Pd ×9 at 0.9337 0.3280 0.3972; neighbours 4 Te at 2.67–3.22 Å, 8 Pd at 2.80–3.15 Å
Pd ×3 at 0.0000 0.0000 0.5083; neighbours 1 Ga at 2.56 Å, 3 Te at 2.75 Å, 9 Pd at 2.89–3.07 Å
Pd ×3 at 0.6667 0.3333 0.3439; neighbours 1 Ga at 2.60 Å, 3 Te at 2.76 Å, 9 Pd at 2.84–3.05 Å
Pd ×3 at 0.3333 0.6667 0.5546; neighbours 1 Ga at 2.60 Å, 3 Te at 2.76 Å, 9 Pd at 2.83–3.03 Å
Pd ×3 at 0.0000 0.0000 0.3875; neighbours 1 Ga at 2.56 Å, 3 Te at 2.73 Å, 9 Pd at 2.80–3.10 Å
Pd ×3 at 0.6667 0.3333 0.5632; neighbours 4 Te at 2.58–2.79 Å, 7 Pd at 2.69–2.84 Å
Pd ×3 at 0.3333 0.6667 0.3986; neighbours 1 Ga at 2.51 Å, 7 Pd at 2.74–2.82 Å, 3 Te at 2.77 Å
Pd ×3 at 0.6667 0.3333 0.4998; neighbours 4 Te at 2.57–2.76 Å, 7 Pd at 2.69–2.89 Å
Pd ×3 at 0.3333 0.6667 0.3340; neighbours 4 Te at 2.59–2.77 Å, 7 Pd at 2.74–2.85 Å
Pd ×9 at 0.6287 0.6324 0.5972; neighbours 1 Ga at 2.50 Å, 3 Te at 2.67–2.82 Å, 9 Pd at 2.82–3.24 Å
Pd ×9 at 0.3051 0.3388 0.4324; neighbours 2 Ga at 2.53–2.61 Å, 2 Te at 2.77–2.81 Å, 9 Pd at 2.78–3.15 Å
Pd ×9 at 0.2984 0.3348 0.6330; neighbours 1 Ga at 2.50 Å, 3 Te at 2.66–2.83 Å, 9 Pd at 2.81–3.24 Å
Pd ×9 at 0.9725 0.3059 0.4652; neighbours 2 Ga at 2.54–2.75 Å, 2 Te at 2.66–2.79 Å, 9 Pd at 2.78–3.26 Å
Volume 701.5 Å³ per formula unit, formation energy -0.420 eV/atom

### Mn6O7F5
Space group P1 (No. 1), 18 atoms in the conventional cell
Cell: a = 4.472 Å, b = 5.486 Å, c = 7.600 Å, α = 87.59 °, β = 89.90 °, γ = 88.76 °
Mn ×1 at 0.4967 0.4994 0.9968; neighbours 4 O at 1.94–1.96 Å, 2 F at 2.06–2.09 Å
Mn ×1 at 0.5401 0.1790 0.3492; neighbours 3 O at 1.84–2.02 Å, 3 F at 1.97–2.17 Å
Mn ×1 at 0.5063 0.8176 0.6537; neighbours 3 O at 1.85–1.99 Å, 3 F at 1.94–2.06 Å
Mn ×1 at 0.9679 0.6733 0.3150; neighbours 4 O at 1.79–1.90 Å, 2 F at 1.95–2.05 Å
Mn ×1 at 0.9734 0.3530 0.6807; neighbours 4 O at 1.92–2.00 Å, 2 F at 2.17–2.20 Å
Mn ×1 at 0.0025 0.9982 0.0111; neighbours 3 O at 1.89–1.97 Å, 3 F at 1.96–2.04 Å
O ×1 at 0.7886 0.6318 0.5386; neighbours 3 Mn at 1.85–2.00 Å
O ×1 at 0.7871 0.9535 0.2366; neighbours 3 Mn at 1.80–1.97 Å
O ×1 at 0.8102 0.2809 0.9100; neighbours 3 Mn at 1.89–1.96 Å
O ×1 at 0.7073 0.4748 0.2193; neighbours 3 Mn at 1.79–2.02 Å
O ×1 at 0.6980 0.1250 0.5710; neighbours 3 Mn at 1.84–1.99 Å
O ×1 at 0.3060 0.5334 0.7664; neighbours 3 Mn at 1.93–1.98 Å
O ×1 at 0.1943 0.7112 0.1039; neighbours 3 Mn at 1.89–1.96 Å
F ×1 at 0.7263 0.7908 0.8884; neighbours 3 Mn at 1.96–2.06 Å
F ×1 at 0.2603 0.8757 0.4269; neighbours 3 Mn at 1.95–2.17 Å
F ×1 at 0.3092 0.1958 0.1276; neighbours 3 Mn at 1.97–2.09 Å
F ×1 at 0.2019 0.3832 0.4287; neighbours 3 Mn at 1.97–2.17 Å
F ×1 at 0.2239 0.0233 0.7763; neighbours 3 Mn at 1.94–2.20 Å
Volume 186.2 Å³ per formula unit, formation energy -2.214 eV/atom

### NdYIn2
Space group Fm-3m (No. 225), 16 atoms in the conventional cell
Cell: a = 7.539 Å
Nd ×4 at 0.5000 0.0000 0.0000; neighbours 8 In at 3.26 Å, 6 Y at 3.77 Å
Y ×4 at 0.0000 0.5000 0.5000; neighbours 8 In at 3.26 Å, 6 Nd at 3.77 Å
In ×8 at 0.2500 0.7500 0.2500; neighbours 4 Nd at 3.26 Å, 4 Y at 3.26 Å
Volume 107.1 Å³ per formula unit, formation energy -0.605 eV/atom
Same arrangement of atoms: YbCdHg2, TbHoIn2, MgEuZn2, ScOsGa2

### Tb2Rh12P7
Space group P-3 (No. 147), 21 atoms in the conventional cell
Cell: a = 9.501 Å, c = 3.811 Å
Tb ×2 at 0.3333 0.6667 0.2507; neighbours 6 P at 2.98 Å, 12 Rh at 3.02–3.39 Å, 2 Tb at 3.81 Å
P ×1 at 0.0000 0.0000 0.5000; neighbours 6 Rh at 2.36 Å
P ×6 at 0.2867 0.8813 0.7533; neighbours 7 Rh at 2.31–2.54 Å, 2 Tb at 2.98 Å
Rh ×6 at 0.2606 0.1107 0.7512; neighbours 4 P at 2.31–2.47 Å, 7 Rh at 2.78–2.88 Å, 1 Tb at 3.35 Å
Rh ×6 at 0.0665 0.6184 0.7506; neighbours 4 P at 2.31–2.54 Å, 5 Rh at 2.73–2.81 Å, 3 Tb at 3.02–3.39 Å
Volume 297.9 Å³ per formula unit, formation energy -0.962 eV/atom
Same arrangement of atoms: Dy2Rh12P7, Y2Rh12P7, Zr2Rh12P7, Gd2Rh12P7

### W2Te2SeS
Space group P3m1 (No. 156), 12 atoms in the conventional cell
Cell: a = 3.353 Å, c = 36.202 Å
Te ×1 at 0.3333 0.6667 0.3321; neighbours 3 W at 2.69 Å
Te ×1 at 0.3333 0.6667 0.7074; neighbours 3 W at 2.69 Å
Te ×1 at 0.3333 0.6667 0.2287; neighbours 3 W at 2.69 Å
Te ×1 at 0.3333 0.6667 0.6042; neighbours 3 W at 2.69 Å
W ×1 at 0.3333 0.6667 0.0987; neighbours 6 S at 2.45 Å
W ×1 at 0.3333 0.6667 0.4680; neighbours 6 Se at 2.54 Å
W ×1 at 0.6667 0.3333 0.2804; neighbours 6 Te at 2.69 Å, 6 W at 3.35 Å
W ×1 at 0.6667 0.3333 0.6559; neighbours 6 Te at 2.69 Å, 6 W at 3.35 Å
Se ×1 at 0.6667 0.3333 0.4225; neighbours 3 W at 2.54 Å
Se ×1 at 0.6667 0.3333 0.5135; neighbours 3 W at 2.54 Å
S ×1 at 0.6667 0.3333 0.0571; neighbours 3 W at 2.45 Å
S ×1 at 0.6667 0.3333 0.1403; neighbours 3 W at 2.45 Å
Volume 176.3 Å³ per formula unit, formation energy -0.367 eV/atom

### Sm2Cu3Sn3
Space group P4/mmm (No. 123), 8 atoms in the conventional cell
Cell: a = 3.464 Å, c = 13.742 Å
Sm ×2 at 0.0000 0.0000 0.7621; neighbours 5 Cu at 3.07–3.60 Å, 5 Sn at 3.26 Å, 8 Sm at 3.46–4.90 Å
Cu ×2 at 0.5000 0.5000 0.1032; neighbours 4 Sn at 2.83 Å, 1 Cu at 2.84 Å, 4 Sm at 3.07 Å
Cu ×1 at 0.0000 0.0000 0.5000; neighbours 8 Sn at 2.85 Å, 2 Sm at 3.60 Å
Sn ×2 at 0.5000 0.5000 0.3940; neighbours 4 Cu at 2.85 Å, 5 Sn at 2.91–3.46 Å, 4 Sm at 3.26 Å
Sn ×1 at 0.0000 0.0000 0.0000; neighbours 8 Cu at 2.83 Å, 2 Sm at 3.27 Å, 4 Sn at 3.46 Å
Volume 164.9 Å³ per formula unit, formation energy -0.250 eV/atom
Same arrangement of atoms: Nd2Cu3Sn3